Crystal structure (calculated, machine-learned potential, ±0.05 eV/atom)

### Ce5B4C5
Space group Pna2_1 (No. 33), 112 atoms in the conventional cell
Cell: a = 24.024 Å, b = 8.375 Å, c = 8.422 Å
Ce ×4 at 0.5864 0.8437 0.2015; neighbours 5 C at 2.61–2.79 Å, 6 B at 2.89–3.53 Å, 11 Ce at 3.70–5.00 Å
Ce ×4 at 0.9328 0.1426 0.2947; neighbours 4 C at 2.67–2.77 Å, 7 B at 2.70–3.32 Å, 10 Ce at 3.36–4.73 Å
Ce ×4 at 0.0496 0.2535 0.9932; neighbours 5 C at 2.66–3.27 Å, 6 B at 2.74–3.25 Å, 11 Ce at 3.68–5.04 Å
Ce ×4 at 0.1972 0.5642 0.4922; neighbours 6 C at 2.39–3.09 Å, 3 B at 2.64–3.21 Å, 11 Ce at 3.57–4.72 Å
Ce ×4 at 0.1979 0.9499 0.2910; neighbours 6 C at 2.40–2.98 Å, 3 B at 2.72–3.34 Å, 11 Ce at 3.49–5.04 Å
Ce ×4 at 0.7991 0.2455 0.4107; neighbours 6 C at 2.46–3.17 Å, 3 B at 2.76–3.43 Å, 11 Ce at 3.47–5.00 Å
Ce ×4 at 0.8008 0.6337 0.6032; neighbours 6 C at 2.52–3.22 Å, 3 B at 2.75–3.15 Å, 11 Ce at 3.63–4.93 Å
Ce ×4 at 0.9369 0.9496 0.9086; neighbours 4 C at 2.66–2.83 Å, 7 B at 2.76–3.06 Å, 10 Ce at 3.36–5.00 Å
Ce ×4 at 0.3153 0.6624 0.2018; neighbours 6 C at 2.58–2.86 Å, 4 B at 3.04–3.30 Å, 12 Ce at 3.76–4.14 Å
Ce ×4 at 0.5585 0.0459 0.5970; neighbours 4 C at 2.65–2.72 Å, 7 B at 2.69–2.98 Å, 10 Ce at 3.57–5.00 Å
B ×4 at 0.1384 0.3011 0.3726; neighbours 2 C at 1.46 Å, 7 Ce at 2.75–3.53 Å
B ×4 at 0.5168 0.3630 0.6956; neighbours 1 C at 1.46 Å, 1 B at 1.60 Å, 6 Ce at 2.76–3.06 Å
B ×4 at 0.5292 0.9373 0.8984; neighbours 1 C at 1.48 Å, 1 B at 1.64 Å, 5 Ce at 2.69–3.00 Å
B ×4 at 0.0330 0.9486 0.1024; neighbours 1 C at 1.49 Å, 1 B at 1.60 Å, 6 Ce at 2.74–3.32 Å
B ×4 at 0.0234 0.3711 0.2941; neighbours 1 C at 1.50 Å, 1 B at 1.64 Å, 6 Ce at 2.78–3.01 Å
B ×4 at 0.6388 0.6758 0.5506; neighbours 2 C at 1.46 Å, 7 Ce at 2.64–3.49 Å
B ×4 at 0.6440 0.4648 0.0194; neighbours 2 C at 1.45 Å, 6 Ce at 2.72–3.15 Å
B ×4 at 0.8571 0.5183 0.3303; neighbours 2 C at 1.46 Å, 6 Ce at 2.76–3.25 Å
C ×4 at 0.2965 0.5592 0.5000; neighbours 1 B at 1.45 Å, 5 Ce at 2.39–2.72 Å
C ×4 at 0.7978 0.5393 0.3009; neighbours 1 B at 1.46 Å, 5 Ce at 2.40–2.74 Å
C ×4 at 0.9148 0.6511 0.8038; neighbours 2 B at 1.46–1.50 Å, 5 Ce at 2.70–3.22 Å
C ×4 at 0.4054 0.4669 0.5954; neighbours 2 B at 1.46–1.49 Å, 5 Ce at 2.76–2.98 Å
C ×4 at 0.9094 0.4522 0.3880; neighbours 2 B at 1.46–1.48 Å, 5 Ce at 2.69–3.17 Å
C ×4 at 0.9134 0.2480 0.9962; neighbours 1 B at 1.46 Å, 6 Ce at 2.61–3.27 Å
C ×4 at 0.1964 0.6609 0.2046; neighbours 6 Ce at 2.53–2.86 Å
C ×4 at 0.9228 0.8397 0.2017; neighbours 1 B at 1.46 Å, 5 Ce at 2.58–2.67 Å
C ×4 at 0.3031 0.7605 0.8979; neighbours 1 B at 1.46 Å, 5 Ce at 2.46–2.75 Å
C ×4 at 0.6958 0.6402 0.5992; neighbours 1 B at 1.46 Å, 5 Ce at 2.52–2.77 Å
Volume 211.8 Å³ per formula unit, formation energy -0.460 eV/atom